Relaxed crystal structures (computed, ±0.03 eV/atom)

### Na8ZnSn3Si5SO24
Space group P1 (No. 1), 126 atoms in the conventional cell
Cell: a = 8.968 Å, b = 8.972 Å, c = 21.782 Å, α = 89.14 °, β = 89.59 °, γ = 60.16 °
Na: neighbours 5 to 8 O at 2.19–3.02 Å
Zn: neighbours 4 to 6 O at 1.91–2.23 Å
Si: neighbours 4 O at 1.58–1.69 Å
Sn: neighbours 6 O at 1.94–2.42 Å
S: neighbours 4 O at 1.44–1.50 Å
O: neighbours 0 to 1 S at 1.44–1.50 Å, 0 to 1 Zn at 1.91–2.23 Å, 1 to 4 Na at 2.19–3.02 Å, 0 to 1 Si at 1.58–1.69 Å, 0 to 1 Sn at 1.94–2.42 Å
Volume 506.6 Å³ per formula unit, formation energy -2.419 eV/atom

### Na10Zn3Sn5Si6S6O48
Space group P1 (No. 1), 234 atoms in the conventional cell
Cell: a = 8.813 Å, b = 15.267 Å, c = 21.995 Å, α = 91.09 °, β = 90.56 °, γ = 90.00 °
Na: neighbours 5 to 8 O at 2.22–3.04 Å
Zn: neighbours 4 to 6 O at 1.84–2.34 Å
Si: neighbours 4 O at 1.56–1.69 Å
Sn: neighbours 6 O at 1.89–2.28 Å
S: neighbours 4 O at 1.43–1.53 Å
O: neighbours 0 to 1 Si at 1.56–1.69 Å, 0 to 1 Sn at 1.89–2.28 Å, 0 to 3 Na at 2.22–3.04 Å, 0 to 1 S at 1.43–1.53 Å, 0 to 1 Zn at 1.84–2.34 Å
Volume 986.3 Å³ per formula unit, formation energy -2.142 eV/atom

### Na2Zr4Sn4Si5S7O48
Space group P1 (No. 1), 210 atoms in the conventional cell
Cell: a = 8.661 Å, b = 15.020 Å, c = 22.890 Å, α = 89.67 °, β = 89.92 °, γ = 89.79 °
Na: neighbours 5 to 6 O at 2.23–3.01 Å
Zr: neighbours 6 O at 1.88–2.33 Å
Si: neighbours 4 O at 1.58–1.65 Å
Sn: neighbours 6 O at 1.89–2.24 Å
S: neighbours 4 O at 1.44–1.50 Å
O: neighbours 0 to 1 Si at 1.58–1.65 Å, 0 to 1 Zr at 1.88–2.33 Å, 0 to 1 S at 1.44–1.50 Å, 0 to 1 Sn at 1.89–2.24 Å, 0 to 1 Na at 2.23–3.01 Å
Volume 992.6 Å³ per formula unit, formation energy -2.321 eV/atom

### Na6Ta8Si11SO48
Space group P1 (No. 1), 222 atoms in the conventional cell
Cell: a = 8.811 Å, b = 15.257 Å, c = 22.174 Å, α = 89.87 °, β = 89.85 °, γ = 89.86 °
Na: neighbours 6 to 8 O at 2.30–3.02 Å
Ta: neighbours 6 O at 1.86–2.24 Å
Si: neighbours 4 O at 1.59–1.65 Å
S: neighbours 4 O at 1.45–1.47 Å
O: neighbours 0 to 1 S at 1.45–1.47 Å, 1 Ta at 1.86–2.24 Å, 0 to 1 Si at 1.59–1.65 Å, 0 to 2 Na at 2.30–3.02 Å
Volume 993.6 Å³ per formula unit, formation energy -2.953 eV/atom

---

NaTiTaSi2SO12
Space group Cc (No. 9), 72 atoms in the conventional cell
Cell: a = 15.070 Å, b = 8.681 Å, c = 9.006 Å, β = 125.51 °
Na ×4 at 0.2428 0.2346 0.5078
Ta ×4 at 0.1118 0.2467 0.0726
Ti ×4 at 0.3978 0.2268 0.9283
Si ×4 at 0.0005 0.4585 0.2467
Si ×4 at 0.1447 0.8867 0.2494
S ×4 at 0.3573 0.3965 0.2478
O ×4 at 0.9256 0.5566 0.0603
O ×4 at 0.0291 0.8266 0.0763
O ×4 at 0.8513 0.8495 0.0892
O ×4 at 0.5658 0.9246 0.9194
O ×4 at 0.4573 0.6598 0.9198
O ×4 at 0.6495 0.6407 0.9336
O ×4 at 0.4182 0.1497 0.7595
O ×4 at 0.3477 0.4385 0.7532
O ×4 at 0.2429 0.2000 0.7629
O ×4 at 0.0860 0.3540 0.2379
O ×4 at 0.1533 0.0727 0.2353
O ×4 at 0.2684 0.3220 0.2500
Volume 239.8 Å³ per formula unit, formation energy -2.718 eV/atom

NaTi3TaSi3S3O24
Space group P1 (No. 1), 105 atoms in the conventional cell
Cell: a = 8.584 Å, b = 8.601 Å, c = 22.021 Å, α = 89.16 °, β = 89.27 °, γ = 60.14 °
Na: neighbours 6 O at 2.26–2.81 Å
Ta: neighbours 6 O at 1.82–2.20 Å
Ti: neighbours 6 O at 1.75–2.32 Å
Si: neighbours 4 O at 1.57–1.66 Å
S: neighbours 4 O at 1.43–1.51 Å
O: neighbours 0 to 1 S at 1.43–1.51 Å, 0 to 1 Ti at 1.75–2.32 Å, 0 to 1 Si at 1.57–1.66 Å, 0 to 1 Ta at 1.82–2.20 Å, 0 to 1 Na at 2.26–2.81 Å
Volume 469.9 Å³ per formula unit, formation energy -2.550 eV/atom

Na4Y3TaSi3S3O24
Space group P1 (No. 1), 114 atoms in the conventional cell
Cell: a = 8.999 Å, b = 9.016 Å, c = 23.174 Å, α = 89.30 °, β = 89.32 °, γ = 60.44 °
Na: neighbours 5 to 7 O at 2.22–3.04 Å
Y: neighbours 6 to 7 O at 2.07–2.67 Å
Ta: neighbours 6 O at 1.84–2.25 Å
Si: neighbours 4 O at 1.57–1.70 Å
S: neighbours 4 O at 1.44–1.51 Å
O: neighbours 0 to 1 Si at 1.57–1.70 Å, 0 to 2 Y at 2.07–2.67 Å, 0 to 3 Na at 2.22–3.04 Å, 0 to 1 S at 1.44–1.51 Å, 0 to 1 Ta at 1.84–2.25 Å
Volume 545.1 Å³ per formula unit, formation energy -2.714 eV/atom

Na2YTaSi2SO12
Space group Cc (No. 9), 76 atoms in the conventional cell
Cell: a = 15.358 Å, b = 9.198 Å, c = 9.154 Å, β = 123.32 °
Na ×4 at 0.1804 0.0420 0.7985
Na ×4 at 0.3759 0.2081 0.5499
Y ×4 at 0.1025 0.2486 0.0692
Ta ×4 at 0.3859 0.2508 0.9379
Si ×4 at 0.4816 0.4785 0.7494
Si ×4 at 0.3549 0.9189 0.7444
S ×4 at 0.1413 0.3786 0.7401
O ×4 at 0.1454 0.3753 0.9006
O ×4 at 0.0768 0.0655 0.9044
O ×4 at 0.9575 0.3549 0.9077
O ×4 at 0.3466 0.1122 0.0579
O ×4 at 0.4045 0.4010 0.0954
O ×4 at 0.5431 0.1892 0.0943
O ×4 at 0.2568 0.1419 0.2454
O ×4 at 0.0242 0.1372 0.1734
O ×4 at 0.1563 0.4769 0.1985
O ×4 at 0.2257 0.2815 0.7590
O ×4 at 0.4133 0.3844 0.8069
O ×4 at 0.3600 0.0989 0.7672
Volume 270.1 Å³ per formula unit, formation energy -2.761 eV/atom